ZMg14Cr in P-6m2 (No. 187): Z = Na, K and Rb (computed, ±5 kJ/mol per atom)

| compound | a (Å) | c (Å) | volume per formula unit (Å³) | Z–Mg distance (Å) | formation energy from the elements (kJ/mol) |
| --- | --- | --- | --- | --- | --- |
| NaMg14Cr | 6.381 | 10.240 | 361.1 | 3.19 | 140 |
| KMg14Cr | 6.487 | 10.437 | 380.3 | 3.24 | 258 |
| RbMg14Cr | 6.510 | 10.555 | 387.4 | 3.26 | 320 |

Mg6CrJO8 in P4/mmm (No. 123): J = Ti, Ni, Cu and Zn (±0.03 eV/atom)

| compound | a (Å) | c (Å) | volume per formula unit (Å³) | J–O distance (Å) | energy of formation (eV/atom) |
| --- | --- | --- | --- | --- | --- |
| Mg6CrTiO8 | 4.189 | 8.700 | 152.7 | 2.09 | -2.810 |
| Mg6CrNiO8 | 4.223 | 8.327 | 148.5 | 2.09 | -2.700 |
| Mg6CrCuO8 | 4.175 | 8.504 | 148.3 | 2.09 | -2.665 |
| Mg6CrZnO8 | 4.241 | 8.366 | 150.5 | 2.11 | -2.749 |

MgCr2X2O8 in Amm2 (No. 38): X = Fe, Co, Ni and Zn

{"compound": "MgCr2Fe2O8", "a (Å)": "6.180", "b (Å)": "5.556", "c (Å)": "8.586", "volume per formula unit (Å³)": "147.4", "X–O distance (Å)": "1.94", "formation energy from the elements (eV/atom)": "-1.880"}
{"compound": "MgCr2Co2O8", "a (Å)": "6.223", "b (Å)": "5.574", "c (Å)": "8.565", "volume per formula unit (Å³)": "148.6", "X–O distance (Å)": "2.03", "formation energy from the elements (eV/atom)": "-1.756"}
{"compound": "MgCr2Ni2O8", "a (Å)": "6.163", "b (Å)": "5.529", "c (Å)": "8.496", "volume per formula unit (Å³)": "144.8", "X–O distance (Å)": "2.00", "formation energy from the elements (eV/atom)": "-1.745"}
{"compound": "MgCr2Zn2O8", "a (Å)": "6.238", "b (Å)": "5.595", "c (Å)": "8.645", "volume per formula unit (Å³)": "150.9", "X–O distance (Å)": "2.04", "formation energy from the elements (eV/atom)": "-1.896"}

Relaxed crystal structures (±0.7 kcal/mol per atom)

MgCrO2
Space group P-1 (No. 2), 16 atoms in the conventional cell
Cell: a = 2.891 Å, b = 8.064 Å, c = 8.540 Å, α = 90.47 °, β = 99.58 °, γ = 90.00 °
Mg ×2 at 0.1085 0.9057 0.7206; neighbours 5 O at 1.93–2.12 Å
Mg ×2 at 0.6897 0.2693 0.8851; neighbours 4 O at 1.91–1.98 Å
Cr ×2 at 0.9613 0.7932 0.4210; neighbours 5 O at 2.01–2.41 Å
Cr ×2 at 0.6512 0.5907 0.8066; neighbours 5 O at 2.03–2.39 Å
O ×2 at 0.4578 0.2260 0.4145; neighbours 3 Cr at 2.01–2.39 Å, 2 Mg at 2.12 Å
O ×2 at 0.8554 0.5932 0.2069; neighbours 2 Mg at 1.98 Å, 3 Cr at 2.07–2.41 Å
O ×2 at 0.3879 0.9080 0.2718; neighbours 3 Mg at 1.94–2.09 Å, 2 Cr at 2.13 Å
O ×2 at 0.1916 0.7455 0.8891; neighbours 2 Mg at 1.91–1.93 Å, 2 Cr at 2.03 Å
Volume 49.1 Å³ per formula unit, formation energy -204 kcal/mol

MgCr4O8
Space group Amm2 (No. 38), 26 atoms in the conventional cell
Cell: a = 9.590 Å, b = 2.845 Å, c = 9.394 Å
Mg ×2 at 0.0000 0.5000 0.1093; neighbours 8 O at 2.00–2.55 Å
Cr ×4 at 0.8198 0.5000 0.3662; neighbours 6 O at 1.94–2.02 Å
Cr ×4 at 0.6736 0.0000 0.1321; neighbours 6 O at 1.75–2.03 Å
O ×4 at 0.1369 0.0000 0.2279; neighbours 3 Cr at 1.97–2.03 Å, 2 Mg at 2.23 Å
O ×4 at 0.3547 0.5000 0.2585; neighbours 3 Cr at 1.87–1.96 Å
O ×2 at 0.0000 0.5000 0.4591; neighbours 2 Cr at 1.94 Å, 2 Mg at 2.00 Å
O ×2 at 0.5000 0.0000 0.0745; neighbours 2 Cr at 1.75 Å
O ×4 at 0.7545 0.5000 0.0042; neighbours 4 Cr at 2.02 Å, 1 Mg at 2.55 Å
Volume 128.1 Å³ per formula unit, formation energy -662 kcal/mol

MgCr4O8
Space group P1 (No. 1), 13 atoms in the conventional cell
Cell: a = 4.968 Å, b = 5.070 Å, c = 5.828 Å, α = 86.24 °, β = 75.21 °, γ = 84.95 °
Mg ×1 at 0.8241 0.0781 0.6359; neighbours 4 O at 1.91–1.96 Å
Cr ×1 at 0.4769 0.2449 0.3280; neighbours 6 O at 1.89–2.11 Å
Cr ×1 at 0.9970 0.7520 0.1499; neighbours 6 O at 1.88–2.08 Å
Cr ×1 at 0.4015 0.7003 0.5749; neighbours 5 O at 1.77–2.12 Å
Cr ×1 at 0.0853 0.2487 0.9335; neighbours 5 O at 1.74–2.00 Å
O ×1 at 0.2297 0.0742 0.1450; neighbours 3 Cr at 1.74–2.09 Å
O ×1 at 0.2361 0.5810 0.3720; neighbours 3 Cr at 1.77–2.07 Å
O ×1 at 0.6920 0.8968 0.4123; neighbours 3 Cr at 1.85–2.08 Å, 1 Mg at 1.92 Å
O ×1 at 0.7971 0.4485 0.0927; neighbours 3 Cr at 1.77–2.11 Å
O ×1 at 0.8231 0.9884 0.9610; neighbours 2 Cr at 1.88–1.91 Å, 1 Mg at 1.92 Å
O ×1 at 0.6414 0.3981 0.5417; neighbours 2 Cr at 1.85–1.89 Å, 1 Mg at 1.91 Å
O ×1 at 0.2207 0.0953 0.6175; neighbours 1 Mg at 1.96 Å, 3 Cr at 1.98–2.12 Å
O ×1 at 0.2627 0.5937 0.8785; neighbours 3 Cr at 1.79–2.00 Å
Volume 141.2 Å³ per formula unit, formation energy -627 kcal/mol

MgCr2O4
Space group R-3m (No. 166), 21 atoms in the conventional cell
Cell: a = 2.967 Å, c = 27.378 Å
Mg ×3 at 0.6667 0.3333 0.8333; neighbours 6 O at 2.08 Å
Cr ×6 at 0.0000 0.0000 0.7422; neighbours 6 O at 1.90–2.16 Å
O ×6 at 0.3333 0.6667 0.5432; neighbours 3 Mg at 2.08 Å, 3 Cr at 2.16 Å
O ×6 at 0.6667 0.3333 0.7125; neighbours 3 Cr at 1.90 Å
Volume 69.6 Å³ per formula unit, formation energy -386 kcal/mol

MgCr2O6
Space group Pc (No. 7), 18 atoms in the conventional cell
Cell: a = 4.890 Å, b = 5.190 Å, c = 8.631 Å, β = 124.36 °
Mg ×2 at 0.0299 0.1723 0.5027; neighbours 7 O at 2.01–2.55 Å
Cr ×2 at 0.8014 0.7353 0.2743; neighbours 6 O at 1.68–2.10 Å
Cr ×2 at 0.2904 0.2765 0.2508; neighbours 6 O at 1.69–2.13 Å
O ×2 at 0.3650 0.4412 0.6838; neighbours 2 Cr at 1.69–2.03 Å, 1 Mg at 2.05 Å
O ×2 at 0.9910 0.5617 0.8134; neighbours 2 Cr at 1.73–2.01 Å, 1 Mg at 2.06 Å
O ×2 at 0.0756 0.9579 0.3010; neighbours 2 Cr at 1.68–2.13 Å, 2 Mg at 2.18–2.55 Å
O ×2 at 0.4585 0.0371 0.1872; neighbours 2 Cr at 1.74–2.10 Å, 1 Mg at 2.08 Å
O ×2 at 0.6224 0.2769 0.4908; neighbours 2 Cr at 1.77–2.08 Å, 1 Mg at 2.01 Å
O ×2 at 0.8785 0.7754 0.4961; neighbours 2 Cr at 1.74–1.99 Å, 1 Mg at 2.18 Å
Volume 90.4 Å³ per formula unit, formation energy -391 kcal/mol

MgCr4O8
Space group Cm (No. 8), 26 atoms in the conventional cell
Cell: a = 9.936 Å, b = 5.796 Å, c = 5.787 Å, β = 124.44 °
Mg ×2 at 0.5039 0.5000 0.0144; neighbours 4 O at 1.89–1.95 Å
Cr ×2 at 0.2566 0.5000 0.2456; neighbours 4 O at 1.76–1.89 Å
Cr ×4 at 0.1252 0.7554 0.6234; neighbours 6 O at 1.88–2.04 Å
Cr ×2 at 0.8721 0.5000 0.0984; neighbours 6 O at 1.78–2.07 Å
O ×2 at 0.1355 0.5000 0.8766; neighbours 3 Cr at 1.76–2.04 Å
O ×4 at 0.8797 0.7463 0.3640; neighbours 3 Cr at 1.78–2.07 Å
O ×2 at 0.1193 0.5000 0.3744; neighbours 4 Cr at 1.89–2.04 Å
O ×2 at 0.6349 0.5000 0.8639; neighbours 1 Mg at 1.93 Å, 3 Cr at 1.94 Å
O ×4 at 0.8607 0.7325 0.8875; neighbours 2 Cr at 1.78–1.94 Å, 1 Mg at 1.95 Å
O ×2 at 0.6240 0.5000 0.4098; neighbours 2 Cr at 1.88 Å, 1 Mg at 1.89 Å
Volume 137.4 Å³ per formula unit, formation energy -654 kcal/mol